Relaxed crystal structures (computed, machine-learned potential, ±0.05 eV per atom)

### Sn2S3O12
Space group Pbca (No. 61), 136 atoms in the conventional cell
Cell: a = 8.329 Å, b = 24.728 Å, c = 8.869 Å
Sn ×8 at 0.7267 0.4447 0.5150; neighbours 6 O at 2.23–2.89 Å
Sn ×8 at 0.2002 0.3103 0.4976; neighbours 6 O at 1.99–2.05 Å
S ×8 at 0.0779 0.1963 0.3451; neighbours 4 O at 1.42–1.50 Å
S ×8 at 0.6273 0.0634 0.4152; neighbours 4 O at 1.45–1.52 Å
S ×8 at 0.9341 0.3554 0.2599; neighbours 4 O at 1.42–1.51 Å
O ×8 at 0.4619 0.0827 0.3914; neighbours 1 S at 1.47 Å, 1 Sn at 2.23 Å
O ×8 at 0.9107 0.2069 0.3916; neighbours 1 S at 1.48 Å, 1 Sn at 2.05 Å
O ×8 at 0.6400 0.0294 0.5488; neighbours 1 S at 1.46 Å, 1 Sn at 2.39 Å
O ×8 at 0.1281 0.1413 0.3530; neighbours 1 S at 1.42 Å, 1 Sn at 2.56 Å
O ×8 at 0.8591 0.4057 0.3038; neighbours 1 S at 1.45 Å, 1 Sn at 2.38 Å
O ×8 at 0.1855 0.2303 0.4387; neighbours 1 S at 1.48 Å, 1 Sn at 2.05 Å
O ×8 at 0.9870 0.3260 0.4011; neighbours 1 S at 1.51 Å, 1 Sn at 2.01 Å
O ×8 at 0.7335 0.1127 0.4412; neighbours 1 S at 1.52 Å, 1 Sn at 2.00 Å
O ×8 at 0.5838 0.2165 0.3143; neighbours 1 S at 1.50 Å, 1 Sn at 2.04 Å
O ×8 at 0.3110 0.3158 0.2988; neighbours 1 S at 1.51 Å, 1 Sn at 1.99 Å
O ×8 at 0.1914 0.0356 0.2161; neighbours 1 S at 1.45 Å, 1 Sn at 2.45 Å
O ×8 at 0.9409 0.8618 0.3482; neighbours 1 S at 1.42 Å, 1 Sn at 2.89 Å
Volume 228.4 Å³ per formula unit, formation energy -26.46 eV per formula unit

---

### HfPtAl
Space group P-62m (No. 189), 9 atoms in the conventional cell
Cell: a = 7.037 Å, c = 3.605 Å
Hf ×3 at 0.0000 0.4020 0.0000; neighbours 5 Pt at 2.80–2.83 Å, 6 Al at 3.00–3.07 Å, 6 Hf at 3.61–3.72 Å
Al ×3 at 0.0000 0.7426 0.5000; neighbours 4 Pt at 2.56–2.65 Å, 6 Hf at 3.00–3.07 Å
Pt ×2 at 0.3333 0.6667 0.5000; neighbours 3 Al at 2.65 Å, 6 Hf at 2.80 Å
Pt ×1 at 0.0000 0.0000 0.0000; neighbours 6 Al at 2.56 Å, 3 Hf at 2.83 Å
Volume 51.5 Å³ per formula unit, formation energy -3.21 eV per formula unit
Same arrangement of atoms: YPdZn, PrPdZn, HoAgGe

---

Relaxed crystal structures (±5 kJ/mol per atom)

Li5V5O9F
Space group P1 (No. 1), 20 atoms in the conventional cell
Cell: a = 5.045 Å, b = 5.125 Å, c = 7.738 Å, α = 71.03 °, β = 71.03 °, γ = 80.29 °
Li ×1 at 0.6949 0.4844 0.0867
Li ×1 at 0.1250 0.4932 0.3046
Li ×1 at 0.4865 0.4927 0.5168
Li ×1 at 0.8995 0.5014 0.6969
Li ×1 at 0.2962 0.5034 0.8999
V ×1 at 0.3819 0.0061 0.1977
V ×1 at 0.8035 0.0116 0.4059
V ×1 at 0.1999 0.0020 0.5997
V ×1 at 0.6017 0.0008 0.8005
V ×1 at 0.0141 0.0057 0.9908
O ×1 at 0.0320 0.2367 0.1527
O ×1 at 0.3472 0.7594 0.0439
O ×1 at 0.4537 0.2302 0.3565
O ×1 at 0.8529 0.2412 0.5554
O ×1 at 0.1409 0.7663 0.4512
O ×1 at 0.2572 0.2376 0.7496
O ×1 at 0.5527 0.7735 0.6442
O ×1 at 0.6577 0.2263 0.9511
O ×1 at 0.9520 0.7703 0.8463
F ×1 at 0.7504 0.7572 0.2496
Volume 178.5 Å³ per formula unit, formation energy -4817 kJ/mol

CsClO4
Space group Pnma (No. 62), 24 atoms in the conventional cell
Cell: a = 9.812 Å, b = 5.848 Å, c = 7.737 Å
Cs ×4 at 0.1886 0.2500 0.3383
Cl ×4 at 0.5581 0.2500 0.6977
O ×4 at 0.0753 0.7500 0.1213
O ×8 at 0.9261 0.5492 0.3048
O ×4 at 0.1618 0.2500 0.9338
Volume 111.0 Å³ per formula unit, formation energy -459 kJ/mol

Mg16Al12Te
Space group I-43m (No. 217), 58 atoms in the conventional cell
Cell: a = 10.541 Å
Mg ×24 at 0.4540 0.8581 0.8581
Mg ×8 at 0.1651 0.1651 0.1651
Al ×24 at 0.2192 0.5931 0.5931
Te ×2 at 0.0000 0.0000 0.0000
Volume 585.6 Å³ per formula unit, formation energy -24 kJ/mol
Same arrangement of atoms: Mg16Al12I, Mg16Al12Br, Mg16Al12Ga, Mg16Al12Ge

OsPt3
Space group R-3m (No. 166), 12 atoms in the conventional cell
Cell: a = 2.751 Å, c = 26.851 Å
Os ×3 at 0.3333 0.6667 0.6667
Pt ×6 at 0.3333 0.6667 0.4143
Pt ×3 at 0.0000 0.0000 0.5000
Volume 58.7 Å³ per formula unit, formation energy 23 kJ/mol
Same arrangement of atoms: Mg3In, CoPt3, BaCa3, Tc3Pd